Crystal structures (computed, machine-learned potential, ±0.9 kcal/mol per atom)

### BaPb2S3O12
Space group Pm (No. 6), 72 atoms in the conventional cell
Cell: a = 6.961 Å, b = 5.387 Å, c = 25.529 Å, β = 90.20 °
Ba ×1 at 0.6671 0.0000 0.2278
Ba ×1 at 0.6627 0.0000 0.5593
Ba ×1 at 0.6609 0.0000 0.8904
Ba ×1 at 0.8370 0.0000 0.0589
Pb ×1 at 0.8300 0.0000 0.3954
Pb ×1 at 0.8288 0.0000 0.7267
Pb ×1 at 0.3419 0.5000 0.1048
Pb ×1 at 0.3314 0.5000 0.4358
Pb ×1 at 0.3294 0.5000 0.7678
Pb ×1 at 0.1676 0.5000 0.2721
Pb ×1 at 0.1702 0.5000 0.6032
Pb ×1 at 0.1610 0.5000 0.9363
S ×1 at 0.6858 0.5000 0.3149
S ×1 at 0.6831 0.5000 0.6463
S ×1 at 0.6885 0.5000 0.9771
S ×1 at 0.8139 0.5000 0.1459
S ×1 at 0.8177 0.5000 0.4763
S ×1 at 0.8143 0.5000 0.8075
S ×1 at 0.3170 0.0000 0.0229
S ×1 at 0.3185 0.0000 0.3563
S ×1 at 0.3147 0.0000 0.6880
S ×1 at 0.1842 0.0000 0.1907
S ×1 at 0.1832 0.0000 0.5224
S ×1 at 0.1827 0.0000 0.8548
O ×1 at 0.6086 0.5000 0.0302
O ×1 at 0.5910 0.5000 0.3658
O ×1 at 0.5862 0.5000 0.6968
O ×1 at 0.8957 0.5000 0.1989
O ×1 at 0.8988 0.5000 0.5293
O ×1 at 0.8935 0.5000 0.8607
O ×1 at 0.4149 0.0000 0.3059
O ×1 at 0.4080 0.0000 0.6371
O ×1 at 0.4306 0.0000 0.9753
O ×1 at 0.0722 0.0000 0.1427
O ×1 at 0.0814 0.0000 0.4725
O ×1 at 0.0756 0.0000 0.8057
O ×1 at 0.5455 0.5000 0.2713
O ×1 at 0.5441 0.5000 0.6022
O ×1 at 0.5379 0.5000 0.9363
O ×1 at 0.9632 0.5000 0.1051
O ×1 at 0.9655 0.5000 0.4351
O ×1 at 0.9632 0.5000 0.7667
O ×1 at 0.4379 0.0000 0.0705
O ×1 at 0.4549 0.0000 0.4007
O ×1 at 0.4536 0.0000 0.7318
O ×1 at 0.0621 0.0000 0.2378
O ×1 at 0.0532 0.0000 0.5677
O ×1 at 0.0566 0.0000 0.9011
O ×2 at 0.8106 0.2778 0.3103
O ×2 at 0.8073 0.2775 0.6418
O ×2 at 0.8127 0.2795 0.9700
O ×2 at 0.6892 0.7204 0.1389
O ×2 at 0.6942 0.7225 0.4693
O ×2 at 0.6909 0.7224 0.8003
O ×2 at 0.1919 0.7754 0.0246
O ×2 at 0.1942 0.7756 0.3607
O ×2 at 0.1907 0.7757 0.6929
O ×2 at 0.3094 0.2246 0.1929
O ×2 at 0.3082 0.2243 0.5261
O ×2 at 0.3078 0.2241 0.8579
Volume 239.3 Å³ per formula unit, formation energy -798 kcal/mol

### BaPb4Zr2Ti3O15
Space group Pm (No. 6), 25 atoms in the conventional cell
Cell: a = 4.196 Å, b = 4.021 Å, c = 19.900 Å, β = 90.26 °
Ba ×1 at 0.0427 0.0000 0.7924
Zr ×1 at 0.5439 0.5000 0.8973
Zr ×1 at 0.5336 0.5000 0.1066
Ti ×1 at 0.5143 0.5000 0.6937
Ti ×1 at 0.5135 0.5000 0.5002
Ti ×1 at 0.5187 0.5000 0.3075
Pb ×1 at 0.9670 0.0000 0.0061
Pb ×1 at 0.9539 0.0000 0.5980
Pb ×1 at 0.9639 0.0000 0.4064
Pb ×1 at 0.9672 0.0000 0.2142
O ×1 at 0.0667 0.5000 0.8909
O ×1 at 0.0916 0.5000 0.6927
O ×1 at 0.0975 0.5000 0.4980
O ×1 at 0.1018 0.5000 0.3053
O ×1 at 0.0660 0.5000 0.1024
O ×1 at 0.6048 0.5000 0.0013
O ×1 at 0.5673 0.5000 0.7881
O ×1 at 0.6066 0.5000 0.5945
O ×1 at 0.6107 0.5000 0.4024
O ×1 at 0.6117 0.5000 0.2109
O ×1 at 0.5957 0.0000 0.8950
O ×1 at 0.5817 0.0000 0.6900
O ×1 at 0.5959 0.0000 0.4976
O ×1 at 0.6026 0.0000 0.3051
O ×1 at 0.6157 0.0000 0.1033
Volume 335.8 Å³ per formula unit, formation energy -1579 kcal/mol

### Ba2PbUO6
Space group Fm-3m (No. 225), 40 atoms in the conventional cell
Cell: a = 8.902 Å
Ba ×8 at 0.2500 0.7500 0.7500
U ×4 at 0.5000 0.0000 0.0000
Pb ×4 at 0.0000 0.5000 0.5000
O ×24 at 0.0000 0.5000 0.7680
Volume 176.4 Å³ per formula unit, formation energy -656 kcal/mol
Same arrangement of atoms: K2LiPrI6, K2HgAsBr6, Na2AgAlBr6, Sr2ScNbO6